# Relaxed crystal structure (computed, machine-learned potential, ±0.05 eV/atom)

K3GdH2Ge3O10
Space group Pnma (No. 62), 76 atoms in the conventional cell
Cell: a = 13.684 Å, b = 13.555 Å, c = 6.056 Å
K ×8 at 0.1312 0.5196 0.5885; neighbours 8 O at 2.67–3.30 Å
K ×4 at 0.1288 0.7500 0.9208; neighbours 11 O at 2.67–3.27 Å
Gd ×4 at 0.4560 0.7500 0.0853; neighbours 6 O at 2.23–2.33 Å
Ge ×8 at 0.3995 0.5979 0.5890; neighbours 4 O at 1.72–1.79 Å
Ge ×4 at 0.2435 0.7500 0.4144; neighbours 4 O at 1.71–1.78 Å
H ×8 at 0.4274 0.4308 0.6152; neighbours 1 O at 0.99 Å
O ×4 at 0.2937 0.7500 0.1562; neighbours 1 Ge at 1.71 Å, 1 Gd at 2.26 Å, 1 K at 2.67 Å
O ×8 at 0.4667 0.6291 0.3576; neighbours 1 Ge at 1.73 Å, 1 Gd at 2.33 Å, 2 K at 2.92–3.07 Å
O ×8 at 0.4582 0.6247 0.8325; neighbours 1 Ge at 1.72 Å, 1 Gd at 2.29 Å, 3 K at 2.78–3.27 Å
O ×8 at 0.2801 0.6472 0.5779; neighbours 2 Ge at 1.77–1.78 Å, 2 K at 2.67–3.25 Å
O ×8 at 0.3677 0.4701 0.5833; neighbours 1 H at 0.99 Å, 1 Ge at 1.79 Å, 4 K at 3.00–3.30 Å
O ×4 at 0.1189 0.7500 0.4292; neighbours 1 Ge at 1.71 Å, 1 Gd at 2.23 Å, 4 K at 2.98–3.27 Å
Volume 280.8 Å³ per formula unit, formation energy -2.201 eV/atom